Relaxed crystal structure (calculated, ±0.03 eV per atom)

Li2FeTiO4
Space group Cc (No. 9), 32 atoms in the conventional cell
Cell: a = 5.735 Å, b = 5.737 Å, c = 8.696 Å, β = 90.18 °
Li ×4 at 0.4987 0.0003 0.7534; neighbours 6 O at 2.01–2.21 Å
Li ×4 at 0.2474 0.7579 0.9694; neighbours 5 O at 2.01–2.08 Å
Ti ×4 at 0.2341 0.2729 0.0092; neighbours 6 O at 1.82–2.23 Å
Fe ×4 at 0.0007 0.0001 0.7430; neighbours 6 O at 2.03–2.24 Å
O ×4 at 0.0081 0.4966 0.0073; neighbours 2 Ti at 1.82–2.23 Å, 4 Li at 2.05–2.21 Å
O ×4 at 0.2539 0.2490 0.7861; neighbours 1 Ti at 1.95 Å, 2 Li at 2.02–2.07 Å, 2 Fe at 2.05–2.07 Å
O ×4 at 0.7538 0.2529 0.7316; neighbours 1 Ti at 1.94 Å, 3 Li at 2.01–2.07 Å, 2 Fe at 2.03 Å
O ×4 at 0.0007 0.0030 0.0000; neighbours 2 Li at 2.01–2.08 Å, 2 Ti at 2.02–2.05 Å, 2 Fe at 2.11–2.24 Å
Volume 71.5 Å³ per formula unit, formation energy -19.84 eV per formula unit